# TCl (R-3m), T = Sc, Y and La (computed, machine-learned potential, ±0.03 eV/atom)

compound  a (Å)  c (Å)   volume per formula unit (Å³)  T–Cl distance (Å)  formation energy from the elements (eV/atom)
ScCl      3.465  26.358  45.7                          2.58               -1.631
YCl       3.721  27.522  55.0                          2.75               -1.716
LaCl      4.024  28.039  65.5                          2.91               -1.643